## Cs2NaMF6, M = V, Cr, Fe and Co, space group R-3m (No. 166) (computed, from a machine-learned potential, ±0.03 eV per atom)

compound: Cs2NaVF6, Cs2NaCrF6, Cs2NaFeF6, Cs2NaCoF6
a (Å): 6.210, 6.185, 6.209, 6.121
c (Å): 30.241, 30.073, 30.221, 29.624
M–F distance (Å): 1.94, 1.91, 1.93, 1.85
formation energy (eV per formula unit): -31.84, -31.22, -29.52, -27.40